# Mg16LaAl12 polymorphs (calculated, ±4 kcal/mol)

a) I-43m, 587.5 Å³ per formula unit, energy above the lowest 0.0 kcal/mol
   La: 12 Al at 3.25 Å, 4 Mg at 3.33 Å
   Mg: 5 to 6 Al at 2.83–3.21 Å, 6 to 8 Mg at 3.01–3.51 Å, 0 to 1 La at 3.33 Å
   Al: 3 Al at 2.73–2.81 Å, 7 Mg at 2.83–3.21 Å, 1 La at 3.25 Å
b) R3m, 589.6 Å³ per formula unit, energy above the lowest 4.6 kcal/mol
   La: 7 Mg at 3.14–3.56 Å, 9 Al at 3.26–3.28 Å
   Mg: 4 to 12 Al at 2.78–3.25 Å, 3 to 7 Mg at 3.05–3.41 Å, 0 to 1 La at 3.14–3.56 Å
   Al: 3 Al at 2.66–2.84 Å, 6 to 8 Mg at 2.78–3.25 Å, 0 to 1 La at 3.26–3.28 Å

# Mg16MnAl12 polymorphs

a) R3m, 568.9 Å³ per formula unit, energy above the lowest 0.0 kcal/mol; a = 14.685 Å, c = 9.138 Å
   Mg: 0 to 1 Mn at 2.88–3.60 Å, 3 to 8 Mg at 3.02–3.52 Å, 5 to 12 Al at 2.87–3.22 Å
   Mn: 7 Mg at 2.88–3.60 Å, 6 Al at 2.92 Å
   Al: 3 Al at 2.66–2.76 Å, 7 to 8 Mg at 2.87–3.22 Å, 0 to 1 Mn at 2.92 Å
b) I-43m, 570.6 Å³ per formula unit, energy above the lowest 3.8 kcal/mol; a = 10.450 Å
   Mg: 5 to 6 Al at 2.89–3.15 Å, 3 to 7 Mg at 3.05–3.14 Å, 0 to 1 Mn at 3.06 Å
   Mn: 4 Mg at 3.06 Å, 12 Al at 3.18 Å
   Al: 3 Al at 2.67–2.74 Å, 7 Mg at 2.89–3.15 Å, 1 Mn at 3.18 Å

# Mg16NdAl12 polymorphs (±19 kJ/mol)

1) I-43m, 582.6 Å³ per formula unit, relative energy 0.0 kJ/mol
   Nd: 12 Al at 3.23 Å, 4 Mg at 3.29 Å
   Mg: 6 to 8 Mg at 3.02–3.50 Å, 5 to 6 Al at 2.83–3.18 Å, 0 to 1 Nd at 3.29 Å
   Al: 3 Al at 2.71–2.79 Å, 7 Mg at 2.83–3.18 Å, 1 Nd at 3.23 Å
2) R3m, 584.4 Å³ per formula unit, relative energy 22.2 kJ/mol
   Nd: 7 Mg at 3.11–3.56 Å, 9 Al at 3.23–3.25 Å
   Mg: 3 to 7 Mg at 3.05–3.40 Å, 4 to 12 Al at 2.79–3.22 Å, 0 to 1 Nd at 3.11–3.56 Å
   Al: 3 Al at 2.66–2.81 Å, 6 to 8 Mg at 2.79–3.22 Å, 0 to 1 Nd at 3.23–3.25 Å

# Mg16ScAl12 polymorphs (±4 kcal/mol)

A) I-43m, 572.1 Å³ per formula unit, relative energy 0.0 kcal/mol
   Mg: 5 to 6 Al at 2.86–3.16 Å, 6 to 8 Mg at 3.03–3.51 Å, 0 to 1 Sc at 3.17 Å
   Sc: 4 Mg at 3.17 Å, 12 Al at 3.18 Å
   Al: 3 Al at 2.66–2.74 Å, 7 Mg at 2.86–3.16 Å, 1 Sc at 3.18 Å

B) Cm, 576.4 Å³ per formula unit, relative energy 10.9 kcal/mol
   Mg: 5 to 12 Al at 2.86–3.25 Å, 3 to 8 Mg at 3.01–3.43 Å, 0 to 1 Sc at 3.05–3.51 Å
   Sc: 5 Al at 2.89–3.03 Å, 8 Mg at 3.05–3.51 Å
   Al: 3 Al at 2.67–2.79 Å, 0 to 1 Sc at 2.89–3.03 Å, 7 to 8 Mg at 2.86–3.25 Å

C) R3m, 573.0 Å³ per formula unit, relative energy 4.2 kcal/mol
   Mg: 5 to 12 Al at 2.82–3.26 Å, 0 to 1 Sc at 3.03–3.55 Å, 3 to 8 Mg at 3.03–3.52 Å
   Sc: 7 Mg at 3.03–3.55 Å, 9 Al at 3.15–3.23 Å
   Al: 3 Al at 2.67–2.76 Å, 7 to 8 Mg at 2.82–3.26 Å, 0 to 1 Sc at 3.15–3.23 Å